## Relaxed crystal structures (calculated, ±3 kJ/mol per atom)

GeS2
Space group P2_1/c (No. 14), 48 atoms in the conventional cell
Cell: a = 6.704 Å, b = 16.046 Å, c = 11.382 Å, β = 91.03 °
Ge ×4 at 0.1606 0.0019 0.7961; neighbours 4 S at 2.22 Å
Ge ×4 at 0.6567 0.1534 0.2796; neighbours 4 S at 2.22 Å
Ge ×4 at 0.1717 0.6507 0.7785; neighbours 4 S at 2.21 Å
Ge ×4 at 0.3261 0.3081 0.2240; neighbours 4 S at 2.21 Å
S ×4 at 0.6750 0.8916 0.1212; neighbours 2 Ge at 2.21–2.23 Å
S ×4 at 0.6694 0.6775 0.2129; neighbours 2 Ge at 2.21 Å
S ×4 at 0.5718 0.1680 0.5999; neighbours 2 Ge at 2.21–2.22 Å
S ×4 at 0.8337 0.4754 0.3016; neighbours 2 Ge at 2.22 Å
S ×4 at 0.8287 0.2435 0.8647; neighbours 2 Ge at 2.21–2.23 Å
S ×4 at 0.0778 0.1671 0.5984; neighbours 2 Ge at 2.21 Å
S ×4 at 0.2775 0.9634 0.6220; neighbours 2 Ge at 2.22 Å
S ×4 at 0.7699 0.1141 0.1052; neighbours 2 Ge at 2.22 Å
Volume 76.5 Å³ per formula unit, formation energy -126 kJ/mol

GeS2
Space group I-42d (No. 122), 12 atoms in the conventional cell
Cell: a = 5.469 Å, c = 9.161 Å
Ge ×4 at 0.0000 0.0000 0.5000; neighbours 4 S at 2.22 Å
S ×8 at 0.7500 0.7584 0.3750; neighbours 2 Ge at 2.22 Å
Volume 68.5 Å³ per formula unit, formation energy -127 kJ/mol